Relaxed crystal structures (calculated, ±0.05 eV/atom)

### SiO2
Space group C2 (No. 5), 24 atoms in the conventional cell
Cell: a = 7.572 Å, b = 11.916 Å, c = 4.893 Å, β = 113.91 °
Si ×4 at 0.6268 0.8043 0.8081; neighbours 4 O at 1.60–1.63 Å
Si ×2 at 0.0000 0.9447 0.0000; neighbours 4 O at 1.60 Å
Si ×2 at 0.5000 0.5962 0.5000; neighbours 4 O at 1.61–1.63 Å
O ×4 at 0.3301 0.6785 0.2810; neighbours 2 Si at 1.63 Å
O ×4 at 0.8246 0.8682 0.9956; neighbours 2 Si at 1.60 Å
O ×4 at 0.5765 0.5201 0.2980; neighbours 2 Si at 1.61 Å
O ×2 at 0.5000 0.7936 0.0000; neighbours 2 Si at 1.60 Å
O ×2 at 0.5000 0.8695 0.5000; neighbours 2 Si at 1.62 Å
Volume 50.4 Å³ per formula unit, formation energy -3.125 eV/atom

### SiO2
Space group Pcca (No. 54), 24 atoms in the conventional cell
Cell: a = 7.572 Å, b = 4.142 Å, c = 8.254 Å
Si ×8 at 0.3802 0.7330 0.6155; neighbours 4 O at 1.60–1.64 Å
O ×4 at 0.7500 0.5000 0.7855; neighbours 2 Si at 1.60 Å
O ×4 at 0.5000 0.9119 0.7500; neighbours 2 Si at 1.61 Å
O ×4 at 0.7500 0.0000 0.9710; neighbours 2 Si at 1.64 Å
O ×4 at 0.5000 0.5000 0.5000; neighbours 2 Si at 1.63 Å
Volume 32.4 Å³ per formula unit, formation energy -3.016 eV/atom

### Sm2Ru3Si5
Space group P4/mnc (No. 128), 40 atoms in the conventional cell
Cell: a = 10.714 Å, c = 5.654 Å
Sm ×8 at 0.7658 0.9272 0.5000; neighbours 9 Si at 2.83–3.15 Å, 7 Ru at 3.16–3.65 Å, 4 Sm at 3.72–4.07 Å
Si ×8 at 0.8204 0.4758 0.5000; neighbours 4 Ru at 2.40–2.48 Å, 2 Si at 2.53 Å, 3 Sm at 2.83–3.02 Å
Si ×8 at 0.6720 0.1720 0.2500; neighbours 3 Ru at 2.46–2.61 Å, 2 Si at 2.53 Å, 4 Sm at 3.14 Å
Si ×4 at 0.5000 0.5000 0.2657; neighbours 4 Ru at 2.45 Å, 1 Si at 2.65 Å, 4 Sm at 3.03 Å
Ru ×4 at 0.5000 0.0000 0.2500; neighbours 6 Si at 2.40–2.61 Å, 2 Ru at 2.83 Å, 4 Sm at 3.27 Å
Ru ×8 at 0.6467 0.6243 0.5000; neighbours 6 Si at 2.45–2.48 Å, 2 Ru at 2.91 Å, 5 Sm at 3.16–3.65 Å
Volume 162.3 Å³ per formula unit, formation energy -0.838 eV/atom
Same arrangement of atoms: Dy2Fe3Si5, Sm2Fe3Si5, U2Tc3Si5, Dy2Mn3Si5

### Nd4Al2O9
Space group P2_1/c (No. 14), 60 atoms in the conventional cell
Cell: a = 7.703 Å, b = 10.803 Å, c = 11.249 Å, β = 109.43 °
Nd ×4 at 0.6663 0.3750 0.5722; neighbours 8 O at 2.33–2.89 Å
Nd ×4 at 0.4761 0.4001 0.2119; neighbours 7 O at 2.29–2.55 Å
Nd ×4 at 0.8359 0.6237 0.4145; neighbours 7 O at 2.35–2.73 Å
Nd ×4 at 0.0261 0.9146 0.3094; neighbours 6 O at 2.30–2.43 Å
Al ×4 at 0.3484 0.1891 0.3810; neighbours 4 O at 1.74 Å
Al ×4 at 0.2236 0.8085 0.6292; neighbours 4 O at 1.74–1.76 Å
O ×4 at 0.4308 0.0080 0.1025; neighbours 4 Nd at 2.29–2.36 Å
O ×4 at 0.9243 0.9976 0.1057; neighbours 4 Nd at 2.34–2.42 Å
O ×4 at 0.3613 0.2714 0.0340; neighbours 1 Al at 1.74 Å, 3 Nd at 2.35–2.74 Å
O ×4 at 0.2173 0.2208 0.7528; neighbours 1 Al at 1.75 Å, 3 Nd at 2.30–2.55 Å
O ×4 at 0.4343 0.7407 0.1175; neighbours 2 Al at 1.75 Å, 2 Nd at 2.48–2.50 Å
O ×4 at 0.7022 0.5369 0.1732; neighbours 1 Al at 1.75 Å, 3 Nd at 2.43–2.73 Å
O ×4 at 0.9207 0.2663 0.0199; neighbours 1 Al at 1.74 Å, 3 Nd at 2.35–2.70 Å
O ×4 at 0.7806 0.0366 0.3295; neighbours 1 Al at 1.74 Å, 3 Nd at 2.38–2.89 Å
O ×4 at 0.2321 0.7224 0.7641; neighbours 1 Al at 1.76 Å, 3 Nd at 2.35–2.54 Å
Volume 220.7 Å³ per formula unit, formation energy -3.700 eV/atom

* * *

Relaxed crystal structures (±5 kJ/mol per atom)

### Cd2VN3
Space group P2_1/c (No. 14), 24 atoms in the conventional cell
Cell: a = 5.700 Å, b = 10.665 Å, c = 5.856 Å, β = 114.90 °
V ×4 at 0.5341 0.8344 0.8114; neighbours 4 N at 1.76–1.85 Å
Cd ×4 at 0.1112 0.6515 0.5150; neighbours 4 N at 2.25–2.44 Å
Cd ×4 at 0.7490 0.5619 0.9363; neighbours 5 N at 2.22–2.60 Å
N ×4 at 0.7117 0.9680 0.8052; neighbours 1 V at 1.76 Å, 4 Cd at 2.25–2.60 Å
N ×4 at 0.1835 0.8550 0.6530; neighbours 1 V at 1.83 Å, 4 Cd at 2.29–2.43 Å
N ×4 at 0.6240 0.7902 0.1430; neighbours 2 V at 1.85 Å, 1 Cd at 2.22 Å
Volume 80.7 Å³ per formula unit, formation energy -21 kJ/mol

---

### Na4Al3H3Si3O14
Space group P2 (No. 3), 54 atoms in the conventional cell
Cell: a = 8.993 Å, b = 9.038 Å, c = 9.218 Å, β = 90.89 °
Na ×2 at 0.1897 0.8175 0.2869; neighbours 6 O at 2.31–2.96 Å
Na ×2 at 0.2735 0.7239 0.7749; neighbours 6 O at 2.30–3.01 Å, 1 H at 2.36 Å
Na ×2 at 0.2244 0.2217 0.2581; neighbours 6 O at 2.33–2.80 Å
Na ×2 at 0.1734 0.1674 0.7188; neighbours 8 O at 2.31–2.99 Å
Al ×2 at 0.5071 0.0082 0.2525; neighbours 4 O at 1.73–1.75 Å
Al ×1 at 0.0000 0.7598 0.0000; neighbours 4 O at 1.73 Å
Al ×2 at 0.7485 0.5074 0.4992; neighbours 4 O at 1.74 Å
Al ×1 at 0.0000 0.2625 0.0000; neighbours 4 O at 1.73 Å
Si ×2 at 0.2530 0.0064 0.9978; neighbours 4 O at 1.61–1.63 Å
Si ×1 at 0.5000 0.7606 0.5000; neighbours 4 O at 1.61 Å
Si ×2 at 0.0053 0.5114 0.7491; neighbours 4 O at 1.62 Å
Si ×1 at 0.5000 0.2575 0.5000; neighbours 4 O at 1.62 Å
H ×2 at 0.1054 0.8760 0.6091
H ×2 at 0.1590 0.8290 0.5677; neighbours 1 Na at 2.36 Å
H ×2 at 0.0709 0.0253 0.4222; neighbours 1 O at 0.96 Å
O ×2 at 0.3341 0.9664 0.8457; neighbours 1 Si at 1.63 Å, 1 Al at 1.74 Å, 2 Na at 2.35–2.59 Å
O ×2 at 0.1598 0.8600 0.0383; neighbours 1 Si at 1.61 Å, 1 Al at 1.73 Å, 2 Na at 2.33–2.92 Å
O ×2 at 0.4538 0.8576 0.3582; neighbours 1 Si at 1.62 Å, 1 Al at 1.75 Å, 2 Na at 2.48–3.01 Å
O ×2 at 0.3590 0.6614 0.5445; neighbours 1 Si at 1.61 Å, 1 Al at 1.74 Å, 1 Na at 2.34 Å
O ×2 at 0.0403 0.6547 0.8486; neighbours 1 Si at 1.62 Å, 1 Al at 1.73 Å, 2 Na at 2.30–2.82 Å
O ×2 at 0.1334 0.5545 0.3564; neighbours 1 Si at 1.62 Å, 1 Al at 1.74 Å, 1 Na at 2.52 Å
O ×2 at 0.1564 0.4762 0.6621; neighbours 1 Si at 1.62 Å, 1 Al at 1.75 Å, 2 Na at 2.68–2.84 Å
O ×2 at 0.0359 0.3667 0.1559; neighbours 1 Si at 1.62 Å, 1 Al at 1.74 Å, 2 Na at 2.33–2.86 Å
O ×2 at 0.3574 0.3553 0.4487; neighbours 1 Si at 1.62 Å, 1 Al at 1.74 Å, 1 Na at 2.43 Å
O ×2 at 0.5514 0.1575 0.3632; neighbours 1 Si at 1.62 Å, 1 Al at 1.74 Å, 1 Na at 2.60 Å
O ×2 at 0.1544 0.1528 0.9685; neighbours 1 Si at 1.61 Å, 1 Al at 1.73 Å, 2 Na at 2.31–2.80 Å
O ×2 at 0.9341 0.2639 0.5110; neighbours 1 O at 1.21 Å, 3 Na at 2.47–2.99 Å
O ×2 at 0.3630 0.0454 0.1321; neighbours 1 Si at 1.61 Å, 1 Al at 1.73 Å, 2 Na at 2.34–2.96 Å
O ×2 at 0.9432 0.0334 0.6809; neighbours 1 H at 0.96 Å, 3 Na at 2.31–2.42 Å
Volume 374.6 Å³ per formula unit, formation energy -6698 kJ/mol

---

### CaB3O8
Space group P2_1/c (No. 14), 48 atoms in the conventional cell
Cell: a = 6.527 Å, b = 9.680 Å, c = 8.397 Å, β = 112.54 °
Ca ×4 at 0.8189 0.2348 0.4408; neighbours 10 O at 2.33–3.04 Å
B ×4 at 0.2625 0.3167 0.1976; neighbours 3 O at 1.36–1.39 Å
B ×4 at 0.0690 0.4941 0.3048; neighbours 4 O at 1.45–1.47 Å
B ×4 at 0.3828 0.3524 0.5082; neighbours 4 O at 1.45–1.48 Å
O ×4 at 0.0919 0.4121 0.1655; neighbours 2 B at 1.39–1.47 Å, 1 Ca at 2.49 Å
O ×4 at 0.4236 0.2992 0.3574; neighbours 2 B at 1.36–1.48 Å, 1 Ca at 2.48 Å
O ×4 at 0.2605 0.4838 0.4650; neighbours 2 B at 1.45–1.47 Å, 1 Ca at 2.94 Å
O ×4 at 0.2440 0.2458 0.0534; neighbours 2 B at 1.36–1.46 Å, 1 Ca at 2.57 Å
O ×4 at 0.0413 0.6418 0.2710; neighbours 1 B at 1.46 Å, 2 Ca at 2.46–2.53 Å
O ×4 at 0.8634 0.4339 0.3021; neighbours 1 B at 1.46 Å, 1 Ca at 2.33 Å
O ×4 at 0.5883 0.3632 0.6573; neighbours 1 B at 1.45 Å, 2 Ca at 2.47–3.04 Å
O ×4 at 0.5555 0.0138 0.4595; neighbours 1 O at 1.20 Å, 1 Ca at 2.79 Å
Volume 122.5 Å³ per formula unit, formation energy -2283 kJ/mol

---

### ScCoSi
Space group Pnma (No. 62), 12 atoms in the conventional cell
Cell: a = 6.382 Å, b = 3.962 Å, c = 6.924 Å
Sc ×4 at 0.9977 0.2500 0.1949; neighbours 6 Co at 2.72–3.12 Å, 6 Si at 2.75–3.16 Å, 6 Sc at 3.28–3.96 Å
Co ×4 at 0.1539 0.2500 0.5606; neighbours 4 Si at 2.33–2.44 Å, 6 Sc at 2.72–3.12 Å, 2 Co at 2.91 Å
Si ×4 at 0.2915 0.2500 0.8897; neighbours 4 Co at 2.33–2.44 Å, 6 Sc at 2.75–3.16 Å
Volume 43.8 Å³ per formula unit, formation energy -248 kJ/mol